## Relaxed crystal structure (calculated, from a machine-learned potential, ±0.03 eV per atom)

K2CSbPO7
Space group P2_1/m (No. 11), 24 atoms in the conventional cell
Cell: a = 6.147 Å, b = 6.794 Å, c = 9.711 Å, β = 94.11 °
K ×4; neighbours 6 O at 2.61–2.80 Å
Sb ×2; neighbours 5 O at 2.04–2.37 Å
P ×2; neighbours 4 O at 1.49–1.59 Å
C ×2; neighbours 3 O at 1.23–1.34 Å
O ×2; neighbours 1 C at 1.23 Å, 2 K at 2.61 Å
O ×2; neighbours 1 C at 1.34 Å, 1 Sb at 2.04 Å, 2 K at 2.70 Å
O ×2; neighbours 1 C at 1.29 Å, 1 Sb at 2.37 Å, 2 K at 2.66 Å
O ×4; neighbours 1 P at 1.55 Å, 1 Sb at 2.21 Å, 1 K at 2.77 Å
O ×2; neighbours 1 P at 1.59 Å, 1 Sb at 2.07 Å, 2 K at 2.80 Å
O ×2; neighbours 1 P at 1.49 Å, 2 K at 2.63 Å
Volume 202.2 Å³ per formula unit, formation energy -24.89 eV per formula unit